Relaxed crystal structure (computed, ±0.7 kcal/mol per atom)

### TmMoBrO4
Space group P-1 (No. 2), 28 atoms in the conventional cell
Cell: a = 6.848 Å, b = 7.154 Å, c = 10.667 Å, α = 103.31 °, β = 107.46 °, γ = 94.71 °
Tm ×2 at 0.6587 0.1062 0.7301; neighbours 5 O at 2.24–3.00 Å, 3 Br at 2.85–2.86 Å
Tm ×2 at 0.3794 0.6636 0.7685; neighbours 6 O at 2.23–2.36 Å, 1 Br at 2.93 Å
Mo ×2 at 0.7280 0.8151 0.1335; neighbours 4 O at 1.74–1.81 Å
Mo ×2 at 0.7719 0.5891 0.6261; neighbours 4 O at 1.74–1.82 Å
Br ×2 at 0.2623 0.0039 0.5220; neighbours 2 Tm at 2.85 Å
Br ×2 at 0.1865 0.7167 0.9819; neighbours 2 Tm at 2.86–2.93 Å
O ×2 at 0.6623 0.7317 0.9569; neighbours 1 Mo at 1.74 Å, 1 Tm at 2.26 Å
O ×2 at 0.9960 0.8848 0.2062; neighbours 1 Mo at 1.74 Å, 1 Tm at 2.25 Å
O ×2 at 0.6377 0.6340 0.2000; neighbours 1 Mo at 1.77 Å, 2 Tm at 2.23–3.00 Å
O ×2 at 0.4087 0.9888 0.8194; neighbours 1 Mo at 1.81 Å, 2 Tm at 2.24–2.38 Å
O ×2 at 0.0380 0.6586 0.6670; neighbours 1 Mo at 1.74 Å, 1 Tm at 2.26 Å
O ×2 at 0.7295 0.3998 0.6985; neighbours 1 Mo at 1.75 Å, 1 Tm at 2.24 Å
O ×2 at 0.6668 0.5060 0.4474; neighbours 1 Mo at 1.76 Å, 1 Tm at 2.26 Å
O ×2 at 0.6537 0.7838 0.7027; neighbours 1 Mo at 1.82 Å, 2 Tm at 2.25–2.36 Å
Volume 119.7 Å³ per formula unit, formation energy -414 kcal/mol

---

Crystal structures of TmH9C5N2O8 (±7 meV/atom)

1) C2, 238.6 Å³ per formula unit, energy above the lowest 6 meV/atom; a = 11.177 Å, b = 6.985 Å, c = 6.457 Å, β = 108.8 °
   Tm: 8 O at 2.27–2.38 Å
   H: 0 to 1 N at 1.01 Å, 0 to 1 C at 1.09 Å
   C: 1 H at 1.09 Å, 1 to 2 O at 1.24–1.26 Å, 0 to 1 N at 1.31 Å
   N: 2 H at 1.01 Å, 1 C at 1.31 Å
   O: 1 C at 1.24–1.26 Å, 1 Tm at 2.27–2.38 Å
2) C222_1, 251.0 Å³ per formula unit, energy above the lowest 0 meV/atom; a = 6.579 Å, b = 18.276 Å, c = 8.350 Å
   Tm: 8 O at 2.26–2.37 Å
   H: 0 to 1 C at 1.09 Å, 0 to 1 N at 1.02 Å
   C: 1 H at 1.09 Å, 0 to 2 O at 1.25 Å, 0 to 2 N at 1.31 Å
   N: 2 H at 1.02 Å, 1 C at 1.31 Å
   O: 1 C at 1.25 Å, 1 Tm at 2.26–2.37 Å

---

Crystal structures of TmCO4 (±0.9 kcal/mol)

a) P2_12_12_1, 71.1 Å³ per formula unit, relative energy 3.8 kcal/mol; a = 4.712 Å, b = 7.033 Å, c = 8.585 Å
   Tm (0.034, 0.132, 0.665): 9 O at 2.20–2.80 Å
   C (0.012, 0.041, 0.335): 3 O at 1.27–1.29 Å
   O (0.972, 0.317, 0.868): 2 Tm at 2.20–2.23 Å
   O (0.543, 0.065, 0.720): 1 C at 1.27 Å, 2 Tm at 2.40–2.49 Å
   O (0.775, 0.430, 0.629): 1 C at 1.29 Å, 3 Tm at 2.44–2.80 Å
   O (0.321, 0.383, 0.579): 1 C at 1.28 Å, 2 Tm at 2.32–2.34 Å
b) P4_2/nmc, 85.3 Å³ per formula unit, relative energy 0.0 kcal/mol; a = 9.342 Å, c = 7.824 Å; origin choice 2
   Tm (0.985, 0.015, 0.750): 8 O at 2.23–2.48 Å
   C (0.007, 0.750, 0.913): 3 O at 1.28 Å
   O (0.750, 0.993, 0.798): 2 Tm at 2.23 Å
   O (0.001, 0.750, 0.749): 1 C at 1.28 Å, 2 Tm at 2.48 Å
   O (0.991, 0.130, 0.009): 1 C at 1.28 Å, 2 Tm at 2.29–2.33 Å